# Polymorphs of ScAlN2 (calculated, ±0.6 kcal/mol)

1) I4_1/amd, 39.6 Å³ per formula unit, energy above the lowest 0.2 kcal/mol; a = 4.356 Å, c = 8.345 Å; origin choice 2
   Sc (0.000, 0.750, 0.125): 6 N at 2.18 Å
   Al (0.500, 0.250, 0.125): 6 N at 1.99–2.18 Å
   N (0.000, 0.750, 0.863): 3 Al at 1.99–2.18 Å, 3 Sc at 2.18 Å
2) Pna2_1, 48.1 Å³ per formula unit, energy above the lowest 0.0 kcal/mol; a = 5.789 Å, b = 6.797 Å, c = 4.886 Å
   Sc (0.093, 0.376, 0.962): 5 N at 2.06–2.72 Å
   Al (0.075, 0.874, 0.984): 4 N at 1.87–1.92 Å
   N (0.100, 0.359, 0.406): 2 Al at 1.92 Å, 3 Sc at 2.14–2.72 Å
   N (0.060, 0.891, 0.370): 2 Al at 1.87–1.89 Å, 2 Sc at 2.06 Å

---

# Polymorphs of ScAl3 (±7 meV/atom)

1) Pm-3m, 68.2 Å³ per formula unit, relative energy 0 meV/atom; a = 4.086 Å
   Sc (0.000, 0.000, 0.000): 12 Al at 2.89 Å, 6 Sc at 4.09 Å
   Al (0.500, 0.000, 0.500): 8 Al at 2.89 Å, 4 Sc at 2.89 Å

2) I4/mmm, 70.4 Å³ per formula unit, relative energy 92 meV/atom; a = 4.004 Å, c = 8.778 Å
   Sc (0.500, 0.500, 0.500): 12 Al at 2.83–2.97 Å, 4 Sc at 4.00 Å
   Al (0.000, 0.500, 0.250): 8 Al at 2.83–2.97 Å, 4 Sc at 2.97 Å
   Al (0.500, 0.500, 0.000): 4 Sc at 2.83 Å, 8 Al at 2.97 Å

---

# Crystal structures (±0.05 eV per atom)

### ScH4As2NO7
Space group P2_1/c (No. 14), 60 atoms in the conventional cell
Cell: a = 7.777 Å, b = 10.748 Å, c = 8.798 Å, β = 107.55 °
Sc ×4 at 0.7620 0.8948 0.2402; neighbours 6 O at 2.02–2.12 Å
As ×4 at 0.8678 0.5937 0.1700; neighbours 4 O at 1.64–1.75 Å
As ×4 at 0.5586 0.8663 0.8085; neighbours 4 O at 1.65–1.75 Å
H ×4 at 0.1065 0.8773 0.1244; neighbours 1 N at 1.03 Å
H ×4 at 0.0980 0.7831 0.9697; neighbours 1 N at 1.03 Å
H ×4 at 0.2103 0.9157 0.9927; neighbours 1 N at 1.02 Å
H ×4 at 0.2962 0.8018 0.1213; neighbours 1 N at 1.03 Å
N ×4 at 0.1784 0.8422 0.0528; neighbours 4 H at 1.02 Å
O ×4 at 0.8548 0.9041 0.4809; neighbours 1 As at 1.64 Å, 1 Sc at 2.02 Å
O ×4 at 0.6938 0.8881 0.9919; neighbours 1 As at 1.66 Å, 1 Sc at 2.09 Å
O ×4 at 0.9951 0.9853 0.2243; neighbours 1 As at 1.66 Å, 1 Sc at 2.10 Å
O ×4 at 0.9172 0.7319 0.2575; neighbours 1 As at 1.66 Å, 1 Sc at 2.11 Å
O ×4 at 0.6427 0.0703 0.2233; neighbours 1 As at 1.65 Å, 1 Sc at 2.09 Å
O ×4 at 0.5405 0.7808 0.2443; neighbours 1 As at 1.67 Å, 1 Sc at 2.12 Å
O ×4 at 0.6561 0.9494 0.6838; neighbours 2 As at 1.75 Å
Volume 175.3 Å³ per formula unit, formation energy -24.44 eV per formula unit

### MnHfF6
Space group Fm-3m (No. 225), 32 atoms in the conventional cell
Cell: a = 8.188 Å
Hf ×4 at 0.5000 0.0000 0.5000; neighbours 6 F at 2.00 Å
Mn ×4 at 0.5000 0.5000 0.5000; neighbours 6 F at 2.10 Å
F ×24 at 0.2563 0.0000 0.5000; neighbours 1 Hf at 2.00 Å, 1 Mn at 2.10 Å
Volume 137.2 Å³ per formula unit, formation energy -29.07 eV per formula unit

### Rh12As7
Space group P-3 (No. 147), 19 atoms in the conventional cell
Cell: a = 9.267 Å, c = 3.642 Å
As ×1 at 0.0000 0.0000 0.5000; neighbours 6 Rh at 2.41 Å
As ×6 at 0.4466 0.2850 0.7491; neighbours 8 Rh at 2.45–2.57 Å
Rh ×6 at 0.2345 0.9890 0.7541; neighbours 4 As at 2.41–2.49 Å, 8 Rh at 2.86–3.07 Å
Rh ×6 at 0.3806 0.5164 0.7549; neighbours 5 As at 2.50–2.57 Å, 8 Rh at 2.87–3.07 Å
Volume 270.9 Å³ per formula unit, formation energy -8.84 eV per formula unit